Relaxed crystal structures (calculated, ±3 kJ/mol per atom)

MgMn5O9F
Space group P1 (No. 1), 16 atoms in the conventional cell
Cell: a = 5.071 Å, b = 5.209 Å, c = 7.515 Å, α = 107.40 °, β = 102.56 °, γ = 100.58 °
Mg ×1 at 0.6905 0.4194 0.9153; neighbours 1 F at 2.01 Å, 5 O at 2.06–2.16 Å
Mn ×1 at 0.2038 0.3853 0.3984; neighbours 6 O at 1.87–1.96 Å
Mn ×1 at 0.0079 0.0032 0.0063; neighbours 5 O at 1.87–2.09 Å, 1 F at 2.17 Å
Mn ×1 at 0.6036 0.1727 0.2116; neighbours 6 O at 1.84–2.01 Å
Mn ×1 at 0.7999 0.5985 0.5863; neighbours 5 O at 1.89–2.15 Å, 1 F at 2.45 Å
Mn ×1 at 0.3843 0.7972 0.7932; neighbours 5 O at 1.91–2.11 Å, 1 F at 2.18 Å
O ×1 at 0.9430 0.3438 0.1525; neighbours 3 Mn at 1.92–1.99 Å, 1 Mg at 2.14 Å
O ×1 at 0.5477 0.5223 0.3386; neighbours 3 Mn at 1.89–1.96 Å
O ×1 at 0.1437 0.7333 0.5417; neighbours 3 Mn at 1.89–1.93 Å
O ×1 at 0.3662 0.1586 0.9610; neighbours 3 Mn at 1.96–1.99 Å, 1 Mg at 2.09 Å
O ×1 at 0.6505 0.8236 0.0312; neighbours 3 Mn at 1.94–2.01 Å, 1 Mg at 2.09 Å
O ×1 at 0.2833 0.0468 0.2716; neighbours 3 Mn at 1.84–2.09 Å
O ×1 at 0.8725 0.2091 0.4333; neighbours 3 Mn at 1.84–2.15 Å
O ×1 at 0.4645 0.4624 0.6518; neighbours 3 Mn at 1.92–1.95 Å, 1 Mg at 2.16 Å
O ×1 at 0.0027 0.6488 0.8457; neighbours 3 Mn at 1.87–2.11 Å, 1 Mg at 2.06 Å
F ×1 at 0.7451 0.0565 0.7583; neighbours 1 Mg at 2.01 Å, 3 Mn at 2.17–2.45 Å
Volume 178.2 Å³ per formula unit, formation energy −3224 kJ/mol

MgMn6O8F4
Space group Pm (No. 6), 19 atoms in the conventional cell
Cell: a = 4.985 Å, b = 8.471 Å, c = 5.111 Å, β = 98.85 °
Mg ×1 at 0.5295 0.5000 0.0298; neighbours 4 O at 1.94–2.04 Å, 2 F at 2.12 Å
Mn ×2 at 0.9524 0.8355 0.0544; neighbours 4 O at 1.85–2.23 Å, 1 F at 2.05 Å, 1 Mn at 2.79 Å
Mn ×1 at 0.9799 0.5000 0.7577; neighbours 4 O at 1.92–2.12 Å, 2 F at 2.57 Å
Mn ×2 at 0.5136 0.6732 0.5181; neighbours 4 O at 1.88–2.06 Å, 2 F at 1.92–2.20 Å, 1 Mn at 2.77 Å
Mn ×1 at 0.5081 0.0000 0.4960; neighbours 4 O at 1.80–2.03 Å, 2 F at 1.97 Å, 2 Mn at 2.77 Å
O ×1 at 0.7653 0.0000 0.8443; neighbours 3 Mn at 1.91–2.03 Å
O ×2 at 0.7530 0.3287 0.8851; neighbours 3 Mn at 1.85–2.06 Å, 1 Mg at 2.04 Å
O ×2 at 0.6880 0.8396 0.3681; neighbours 3 Mn at 1.80–2.23 Å
O ×1 at 0.7107 0.5000 0.3945; neighbours 3 Mn at 1.93–2.12 Å, 1 Mg at 1.94 Å
O ×1 at 0.3342 0.5000 0.6555; neighbours 3 Mn at 1.91 Å, 1 Mg at 2.01 Å
O ×1 at 0.1924 0.0000 0.1999; neighbours 3 Mn at 1.91–2.01 Å
F ×2 at 0.2929 0.8355 0.6395; neighbours 2 Mn at 1.92–1.97 Å
F ×2 at 0.2415 0.3372 0.1376; neighbours 3 Mn at 2.05–2.57 Å, 1 Mg at 2.12 Å
Volume 213.3 Å³ per formula unit, formation energy −4105 kJ/mol

MgMn6O11F
Space group P1 (No. 1), 19 atoms in the conventional cell
Cell: a = 4.877 Å, b = 4.915 Å, c = 8.414 Å, α = 89.34 °, β = 89.62 °, γ = 79.76 °
Mg ×1 at 0.5174 0.9702 0.8400; neighbours 6 O at 1.87–2.14 Å
Mn ×1 at 0.0073 0.0176 0.0049; neighbours 5 O at 1.84–1.96 Å, 1 F at 1.91 Å
Mn ×1 at 0.0004 0.0024 0.6639; neighbours 6 O at 1.82–1.99 Å, 1 Mn at 2.69 Å
Mn ×1 at 0.0096 0.0122 0.3444; neighbours 5 O at 1.78–1.94 Å, 1 F at 1.98 Å, 1 Mn at 2.69 Å
Mn ×1 at 0.4555 0.4658 0.1748; neighbours 5 O at 1.87–2.18 Å
Mn ×1 at 0.4322 0.4783 0.8362; neighbours 5 O at 1.88–2.11 Å
Mn ×1 at 0.5451 0.5290 0.5023; neighbours 5 O at 1.87–2.26 Å
O ×1 at 0.1468 0.2029 0.8392; neighbours 3 Mn at 1.85–2.11 Å, 1 Mg at 1.96 Å
O ×1 at 0.1360 0.1945 0.5017; neighbours 2 Mn at 1.78–1.84 Å
O ×1 at 0.1410 0.2011 0.1683; neighbours 3 Mn at 1.84–2.18 Å
O ×1 at 0.3427 0.7366 0.0026; neighbours 3 Mn at 1.90–1.97 Å, 1 Mg at 2.05 Å
O ×1 at 0.3558 0.7485 0.6743; neighbours 3 Mn at 1.88–1.95 Å, 1 Mg at 2.03 Å
O ×1 at 0.3342 0.7205 0.3361; neighbours 3 Mn at 1.88–1.94 Å
O ×1 at 0.6373 0.2492 0.9980; neighbours 3 Mn at 1.92–1.96 Å, 1 Mg at 2.08 Å
O ×1 at 0.6462 0.2621 0.6770; neighbours 3 Mn at 1.91–1.96 Å, 1 Mg at 2.14 Å
O ×1 at 0.6721 0.2810 0.3397; neighbours 3 Mn at 1.87–1.92 Å
O ×1 at 0.8941 0.8030 0.8402; neighbours 1 Mg at 1.87 Å, 2 Mn at 1.89 Å
O ×1 at 0.8636 0.8124 0.5077; neighbours 3 Mn at 1.82–2.26 Å
F ×1 at 0.8626 0.8128 0.1703; neighbours 2 Mn at 1.91–1.98 Å
Volume 198.5 Å³ per formula unit, formation energy −3655 kJ/mol

MgMn6O6F6
Space group P2 (No. 3), 19 atoms in the conventional cell
Cell: a = 5.264 Å, b = 2.987 Å, c = 14.412 Å, β = 99.11 °
Mg ×1 at 0.5000 0.9849 0.5000; neighbours 4 F at 1.97 Å, 2 O at 2.07 Å
Mn ×1 at 0.0000 0.0095 0.0000; neighbours 4 O at 1.93 Å, 2 F at 2.37 Å
Mn ×2 at 0.0905 0.9881 0.2886; neighbours 2 O at 1.93–2.04 Å, 2 F at 2.02 Å
Mn ×2 at 0.4873 0.4911 0.1546; neighbours 3 O at 1.81–2.06 Å, 3 F at 1.94–2.15 Å
Mn ×1 at 0.0000 0.4866 0.5000; neighbours 4 O at 1.96 Å, 2 F at 2.17 Å
O ×2 at 0.8246 0.5092 0.9337; neighbours 3 Mn at 1.91–1.93 Å
O ×2 at 0.6138 0.9379 0.7746; neighbours 3 Mn at 1.81–2.06 Å
O ×2 at 0.1242 0.9870 0.4317; neighbours 3 Mn at 1.96–2.04 Å, 1 Mg at 2.07 Å
F ×2 at 0.8409 0.4880 0.2473; neighbours 3 Mn at 2.02–2.11 Å
F ×2 at 0.3919 0.4847 0.5737; neighbours 2 Mg at 1.97 Å, 1 Mn at 2.17 Å
F ×2 at 0.6647 0.0401 0.0924; neighbours 3 Mn at 1.94–2.37 Å
Volume 223.8 Å³ per formula unit, formation energy −4508 kJ/mol

MgMn6O4F8
Space group P1 (No. 1), 19 atoms in the conventional cell
Cell: a = 5.279 Å, b = 5.855 Å, c = 7.702 Å, α = 83.30 °, β = 87.94 °, γ = 86.32 °
Mg ×1 at 0.9880 0.0182 0.4807; neighbours 4 F at 1.94–2.13 Å, 2 O at 1.97–2.00 Å
Mn ×1 at 0.5041 0.5003 0.9978; neighbours 2 O at 1.82–1.86 Å, 4 F at 2.01–2.20 Å
Mn ×1 at 0.5258 0.1483 0.3169; neighbours 3 O at 1.82–2.04 Å, 3 F at 2.01–2.50 Å
Mn ×1 at 0.5132 0.8628 0.6811; neighbours 2 O at 2.02–2.04 Å, 4 F at 2.13–2.29 Å
Mn ×1 at 0.9091 0.6095 0.2942; neighbours 2 O at 1.97–2.02 Å, 3 F at 2.13–2.26 Å
Mn ×1 at 0.0856 0.4154 0.6999; neighbours 1 O at 1.95 Å, 4 F at 2.08–2.17 Å
Mn ×1 at 0.9959 0.0009 0.0135; neighbours 1 O at 2.00 Å, 5 F at 2.15–2.25 Å
O ×1 at 0.8446 0.9554 0.2554; neighbours 3 Mn at 2.00–2.04 Å, 1 Mg at 2.00 Å
O ×1 at 0.6261 0.4411 0.2226; neighbours 3 Mn at 1.86–1.97 Å
O ×1 at 0.6443 0.1470 0.5357; neighbours 2 Mn at 1.82–2.04 Å, 1 Mg at 1.97 Å
O ×1 at 0.3795 0.5565 0.7780; neighbours 3 Mn at 1.82–2.02 Å
F ×1 at 0.8823 0.6972 0.5726; neighbours 1 Mg at 2.03 Å, 3 Mn at 2.08–2.29 Å
F ×1 at 0.8272 0.3282 0.9074; neighbours 3 Mn at 2.07–2.15 Å
F ×1 at 0.7001 0.8078 0.9239; neighbours 3 Mn at 2.13–2.16 Å
F ×1 at 0.3214 0.8855 0.4209; neighbours 1 Mg at 1.94 Å, 2 Mn at 2.01–2.26 Å
F ×1 at 0.3379 0.1706 0.0892; neighbours 3 Mn at 2.03–2.24 Å
F ×1 at 0.1229 0.3302 0.4334; neighbours 1 Mg at 1.99 Å, 3 Mn at 2.13–2.50 Å
F ×1 at 0.1309 0.0438 0.7322; neighbours 1 Mg at 2.13 Å, 3 Mn at 2.16–2.26 Å
F ×1 at 0.1888 0.6649 0.0863; neighbours 3 Mn at 2.01–2.18 Å
Volume 235.8 Å³ per formula unit, formation energy −4806 kJ/mol

MgMn8O13F3
Space group P1 (No. 1), 25 atoms in the conventional cell
Cell: a = 5.657 Å, b = 6.504 Å, c = 6.918 Å, α = 86.20 °, β = 84.04 °, γ = 89.97 °
Mg ×1 at 0.8997 0.1178 0.6068; neighbours 5 O at 1.95–2.04 Å, 1 F at 2.06 Å
Mn ×1 at 0.3489 0.6337 0.1141; neighbours 5 O at 1.82–1.93 Å, 1 F at 2.01 Å, 1 Mn at 2.73 Å
Mn ×1 at 0.6595 0.8665 0.3721; neighbours 4 O at 1.83–2.10 Å, 2 F at 2.02–2.16 Å
Mn ×1 at 0.1636 0.1385 0.1305; neighbours 4 O at 1.90–1.94 Å, 2 F at 2.21–2.48 Å
Mn ×1 at 0.1307 0.6060 0.6315; neighbours 5 O at 1.86–2.26 Å, 1 F at 1.95 Å
Mn ×1 at 0.8765 0.8380 0.9178; neighbours 5 O at 1.85–2.57 Å, 1 F at 2.06 Å
Mn ×1 at 0.8247 0.4096 0.3285; neighbours 5 O at 1.82–2.12 Å
Mn ×1 at 0.6168 0.3907 0.8705; neighbours 5 O at 1.81–1.95 Å, 1 F at 2.05 Å, 1 Mn at 2.73 Å
Mn ×1 at 0.3800 0.1235 0.6456; neighbours 5 O at 1.82–2.06 Å, 1 F at 1.98 Å
O ×1 at 0.1380 0.8539 0.0921; neighbours 3 Mn at 1.87–2.01 Å
O ×1 at 0.6200 0.8153 0.1079; neighbours 3 Mn at 1.85–1.93 Å
O ×1 at 0.5735 0.4192 0.1329; neighbours 3 Mn at 1.83–2.06 Å
O ×1 at 0.6204 0.9276 0.6386; neighbours 3 Mn at 1.86–2.57 Å, 1 Mg at 1.99 Å
O ×1 at 0.8689 0.6594 0.4227; neighbours 3 Mn at 1.82–2.19 Å
O ×1 at 0.1179 0.9004 0.6920; neighbours 1 Mg at 1.98 Å, 3 Mn at 1.99–2.06 Å
O ×1 at 0.1118 0.4266 0.1591; neighbours 3 Mn at 1.89–1.92 Å
O ×1 at 0.8767 0.5724 0.8314; neighbours 3 Mn at 1.86–1.89 Å
O ×1 at 0.1496 0.3254 0.5947; neighbours 2 Mn at 1.86–1.89 Å, 1 Mg at 1.95 Å
O ×1 at 0.8906 0.1201 0.3167; neighbours 3 Mn at 1.90–2.10 Å, 1 Mg at 2.01 Å
O ×1 at 0.3955 0.5897 0.8555; neighbours 3 Mn at 1.81–2.26 Å
O ×1 at 0.6279 0.3236 0.5989; neighbours 3 Mn at 1.90–2.12 Å, 1 Mg at 2.04 Å
O ×1 at 0.3880 0.1766 0.8995; neighbours 3 Mn at 1.82–1.94 Å
F ×1 at 0.3566 0.6596 0.4016; neighbours 3 Mn at 1.95–2.16 Å
F ×1 at 0.3927 0.0717 0.3666; neighbours 3 Mn at 1.98–2.21 Å
F ×1 at 0.8524 0.1543 0.9023; neighbours 3 Mn at 2.05–2.48 Å, 1 Mg at 2.06 Å
Volume 252.6 Å³ per formula unit, formation energy −5029 kJ/mol